## Crystal structures (calculated, ±0.05 eV per atom)

Na2FeCPO7
Space group P-1 (No. 2), 24 atoms in the conventional cell
Cell: a = 5.175 Å, b = 6.430 Å, c = 8.750 Å, α = 85.18 °, β = 89.42 °, γ = 89.45 °
Na ×2 at 0.2329 0.2808 0.9198; neighbours 7 O at 2.31–2.98 Å
Na ×2 at 0.7530 0.9997 0.7395; neighbours 7 O at 2.21–2.84 Å
Fe ×2 at 0.2219 0.7277 0.6570; neighbours 6 O at 1.93–2.10 Å
P ×2 at 0.2831 0.2378 0.5741; neighbours 4 O at 1.52–1.54 Å
C ×2 at 0.2831 0.7540 0.9354; neighbours 3 O at 1.25–1.30 Å
O ×2 at 0.6876 0.1992 0.9302; neighbours 1 C at 1.25 Å, 3 Na at 2.21–2.87 Å
O ×2 at 0.0572 0.7239 0.8771; neighbours 1 C at 1.30 Å, 1 Fe at 2.10 Å, 3 Na at 2.31–2.98 Å
O ×2 at 0.4757 0.7292 0.8418; neighbours 1 C at 1.30 Å, 1 Fe at 2.09 Å, 2 Na at 2.38–2.58 Å
O ×2 at 0.2156 0.0470 0.6842; neighbours 1 P at 1.54 Å, 1 Fe at 2.09 Å, 3 Na at 2.45–2.84 Å
O ×2 at 0.2350 0.4264 0.6662; neighbours 1 P at 1.53 Å, 1 Fe at 1.93 Å, 1 Na at 2.33 Å
O ×2 at 0.8785 0.7555 0.5710; neighbours 1 P at 1.52 Å, 1 Fe at 1.94 Å, 1 Na at 2.33 Å
O ×2 at 0.5703 0.2234 0.5279; neighbours 1 P at 1.54 Å, 1 Fe at 1.94 Å, 1 Na at 2.44 Å
Volume 145.0 Å³ per formula unit, formation energy -25.54 eV per formula unit

---

NdHg3
Space group P6_3/mmc (No. 194), 8 atoms in the conventional cell
Cell: a = 6.637 Å, c = 4.923 Å
Nd ×2 at 0.3333 0.6667 0.7500; neighbours 12 Hg at 3.16–3.32 Å, 8 Nd at 4.55–4.92 Å
Hg ×6 at 0.8385 0.1615 0.7500; neighbours 6 Hg at 3.08–3.22 Å, 4 Nd at 3.16–3.32 Å
Volume 93.9 Å³ per formula unit, formation energy -2.24 eV per formula unit

---

Co2Dy2Fe15CN
Space group P-1 (No. 2), 21 atoms in the conventional cell
Cell: a = 6.426 Å, b = 6.455 Å, c = 6.496 Å, α = 83.36 °, β = 82.97 °, γ = 82.52 °
Dy ×2 at 0.6645 0.6546 0.6577; neighbours 1 N at 2.41 Å, 1 C at 2.50 Å, 18 Fe at 3.04–3.32 Å, 1 Co at 3.08 Å
Fe ×2 at 0.3452 0.8516 0.3416; neighbours 1 C at 1.92 Å, 8 Fe at 2.45–2.68 Å, 1 Co at 2.65 Å, 3 Dy at 3.13–3.28 Å
Fe ×2 at 0.8498 0.3440 0.3419; neighbours 1 N at 1.93 Å, 8 Fe at 2.46–2.72 Å, 1 Co at 2.64 Å, 3 Dy at 3.06–3.30 Å
Fe ×2 at 0.3460 0.3441 0.8528; neighbours 8 Fe at 2.45–2.59 Å, 1 Co at 2.67 Å, 3 Dy at 3.11–3.32 Å
Fe ×1 at 0.0000 0.5000 0.0000; neighbours 8 Fe at 2.43–2.47 Å, 2 Co at 2.63 Å, 2 Dy at 3.27 Å
Fe ×1 at 0.5000 0.0000 0.0000; neighbours 8 Fe at 2.43–2.46 Å, 2 Co at 2.61 Å, 2 Dy at 3.32 Å
Fe ×1 at 0.0000 0.0000 0.5000; neighbours 8 Fe at 2.44–2.46 Å, 2 Co at 2.65 Å, 2 Dy at 3.29 Å
Fe ×2 at 0.7152 0.0039 0.2818; neighbours 1 C at 1.86 Å, 8 Fe at 2.42–2.68 Å, 2 Co at 2.70 Å, 2 Dy at 3.09–3.14 Å
Fe ×2 at 0.9988 0.2809 0.7206; neighbours 1 N at 1.89 Å, 8 Fe at 2.42–2.72 Å, 2 Co at 2.68 Å, 2 Dy at 3.04–3.10 Å
Fe ×2 at 0.2960 0.7051 0.9985; neighbours 9 Fe at 2.45–3.48 Å, 2 Co at 2.77 Å, 2 Dy at 3.04 Å
Co ×2 at 0.9053 0.9053 0.9066; neighbours 1 Co at 2.35 Å, 12 Fe at 2.61–2.77 Å, 1 Dy at 3.08 Å
C ×1 at 0.5000 0.0000 0.5000; neighbours 4 Fe at 1.86–1.92 Å, 2 Dy at 2.50 Å
N ×1 at 0.0000 0.5000 0.5000; neighbours 4 Fe at 1.89–1.93 Å, 2 Dy at 2.41 Å
Volume 263.8 Å³ per formula unit, formation energy -1.94 eV per formula unit

---

Li2Al
Space group P1 (No. 1), 12 atoms in the conventional cell
Cell: a = 4.788 Å, b = 7.036 Å, c = 7.103 Å, α = 100.62 °, β = 109.23 °, γ = 109.84 °
Li ×1 at 0.6965 0.3256 0.3266; neighbours 7 Li at 2.34–3.06 Å, 4 Al at 2.80–2.83 Å
Li ×1 at 0.3426 0.7193 0.7216; neighbours 5 Al at 2.89–2.95 Å, 5 Li at 2.93–3.04 Å
Li ×1 at 0.0487 0.6489 0.1804; neighbours 5 Al at 2.67–2.96 Å, 7 Li at 2.87–3.06 Å
Li ×1 at 0.2063 0.3255 0.3218; neighbours 7 Li at 2.34–3.01 Å, 4 Al at 2.80–2.84 Å
Li ×1 at 0.6866 0.9259 0.1961; neighbours 9 Li at 2.56–3.03 Å, 4 Al at 2.83–3.05 Å
Li ×1 at 0.0350 0.1894 0.6480; neighbours 7 Al at 2.56–3.08 Å, 5 Li at 2.80–2.96 Å
Li ×1 at 0.7359 0.7419 0.4774; neighbours 9 Li at 2.56–3.08 Å, 4 Al at 2.85–3.05 Å
Li ×1 at 0.0851 0.9615 0.9604; neighbours 3 Al at 2.87–3.07 Å, 9 Li at 2.91–3.08 Å
Al ×1 at 0.3818 0.4739 0.0170; neighbours 8 Li at 2.56–3.00 Å, 2 Al at 2.94–2.98 Å
Al ×1 at 0.7220 0.4743 0.7331; neighbours 3 Al at 2.63–2.98 Å, 9 Li at 2.83–3.07 Å
Al ×1 at 0.3783 0.0265 0.4913; neighbours 10 Li at 2.67–3.05 Å, 2 Al at 2.75–2.86 Å
Al ×1 at 0.6812 0.1873 0.9263; neighbours 3 Al at 2.63–2.94 Å, 9 Li at 2.80–3.08 Å
Volume 50.1 Å³ per formula unit, formation energy -0.32 eV per formula unit

---

LiVTeO5
Space group P2_12_12_1 (No. 19), 32 atoms in the conventional cell
Cell: a = 4.869 Å, b = 8.684 Å, c = 11.449 Å
Li ×4 at 0.6432 0.5515 0.4556; neighbours 4 O at 1.88–1.98 Å
V ×4 at 0.3611 0.4262 0.1241; neighbours 4 O at 1.63–1.85 Å
Te ×4 at 0.3430 0.6702 0.8819; neighbours 3 O at 1.81–1.92 Å
O ×4 at 0.7919 0.3595 0.4041; neighbours 1 Te at 1.81 Å, 1 Li at 1.91 Å
O ×4 at 0.8075 0.5550 0.6137; neighbours 1 V at 1.63 Å, 1 Li at 1.98 Å
O ×4 at 0.7203 0.7444 0.3880; neighbours 1 V at 1.63 Å, 1 Li at 1.88 Å
O ×4 at 0.7583 0.9844 0.2307; neighbours 1 V at 1.83 Å, 1 Te at 1.91 Å
O ×4 at 0.2914 0.4634 0.5026; neighbours 1 V at 1.85 Å, 1 Te at 1.92 Å, 1 Li at 1.95 Å
Volume 121.0 Å³ per formula unit, formation energy -15.10 eV per formula unit

---

Ca3Fe2Mo2O12
Space group P1 (No. 1), 19 atoms in the conventional cell
Cell: a = 5.332 Å, b = 5.430 Å, c = 7.658 Å, α = 89.74 °, β = 89.63 °, γ = 89.72 °
Ca ×1 at 0.9955 0.9557 0.7530; neighbours 10 O at 2.33–3.06 Å
Ca ×1 at 0.0073 0.0415 0.2516; neighbours 10 O at 2.34–3.07 Å
Ca ×1 at 0.4843 0.5533 0.2501; neighbours 9 O at 2.32–3.06 Å
Fe ×1 at 0.4917 0.0155 0.4920; neighbours 6 O at 1.92–2.12 Å
Fe ×1 at 0.9977 0.5093 0.0104; neighbours 6 O at 1.92–2.06 Å
Mo ×1 at 0.5056 0.0150 0.9852; neighbours 6 O at 1.82–2.04 Å
Mo ×1 at 0.9902 0.4962 0.5180; neighbours 6 O at 1.80–2.07 Å
O ×1 at 0.7222 0.7031 0.5349; neighbours 1 Mo at 1.82 Å, 1 Fe at 2.12 Å, 2 Ca at 2.62–2.66 Å
O ×1 at 0.7969 0.1999 0.9677; neighbours 1 Mo at 1.86 Å, 1 Fe at 2.03 Å, 2 Ca at 2.36–2.59 Å
O ×1 at 0.2788 0.2931 0.4455; neighbours 1 Fe at 1.92 Å, 1 Mo at 1.97 Å, 2 Ca at 2.33–2.50 Å
O ×1 at 0.2110 0.7988 0.0355; neighbours 1 Fe at 1.96 Å, 1 Mo at 2.00 Å, 3 Ca at 2.37–2.60 Å
O ×1 at 0.2035 0.7823 0.4635; neighbours 1 Mo at 1.97 Å, 1 Fe at 2.01 Å, 3 Ca at 2.39–2.65 Å
O ×1 at 0.2957 0.2779 0.0513; neighbours 1 Mo at 1.88 Å, 1 Fe at 2.05 Å, 2 Ca at 2.37–2.52 Å
O ×1 at 0.8132 0.1956 0.5313; neighbours 1 Mo at 1.89 Å, 1 Fe at 2.00 Å, 2 Ca at 2.35–2.52 Å
O ×1 at 0.7064 0.7289 0.9629; neighbours 1 Mo at 1.89 Å, 1 Fe at 1.99 Å, 2 Ca at 2.54–2.67 Å
O ×1 at 0.0691 0.5040 0.7456; neighbours 1 Mo at 1.80 Å, 1 Fe at 2.06 Å, 2 Ca at 2.48–3.01 Å
O ×1 at 0.4259 0.0260 0.7545; neighbours 1 Mo at 1.82 Å, 1 Fe at 2.04 Å, 2 Ca at 2.33–3.06 Å
O ×1 at 0.5744 0.9782 0.2459; neighbours 1 Fe at 1.94 Å, 1 Mo at 2.04 Å, 3 Ca at 2.34–3.04 Å
O ×1 at 0.9147 0.4841 0.2538; neighbours 1 Fe at 1.92 Å, 1 Mo at 2.07 Å, 4 Ca at 2.32–3.07 Å
Volume 221.7 Å³ per formula unit, formation energy -45.78 eV per formula unit